Mixtures of solids and their lowest-energy products at 0 K (calculated)

LaCl3 + VCl5: no products of lower energy found
NaI + SmI3: no products of lower energy found


Nd2S3 + 3 Y2S3 ⟶ 2 NdY3S6   −4 ± 11 kcal/mol
EuF2 + Mn: no products of lower energy found
Lu2S3 + Ag: no products of lower energy found
SbF5 + TiF4: no products of lower energy found
Rb2Te + EuTe: no products of lower energy found
Al2S3 + Tm2S3: no products of lower energy found
3 SnI2 + 2 Ac ⟶ 3 Sn + 2 AcI3   −199 ± 5 kcal/mol
SrCl2 + Rh: no products of lower energy found


TcBr4 + CdBr2: no products of lower energy found
As2Se3 + MoSe2: no products of lower energy found
OsSe2 + Ag2Se: no products of lower energy found
Pr2Se3 + Li2Se: no products of lower energy found
Cr2Se3 + GeSe2: no products of lower energy found
Yb2Se3 + Y = YSe + 2 YbSe   -2.98 ± 0.2 eV
LuCl3 + Ag: no products of lower energy found
ScBr3 + LaBr3: no products of lower energy found
ScN + PmN: no products of lower energy found
IrO2 + PbO: no products of lower energy found


CsI + Pb: no products of lower energy found
PbF2 + Be ⟶ Pb + BeF2   -363 ± 8 kJ/mol
CsCl + Pa: no products of lower energy found
Sb2O3 + HgO ⟶ Hg + 2 SbO2   -118 ± 13 kJ/mol
TiTe2 + 4 K ⟶ Ti + 2 K2Te   -454 ± 30 kJ/mol
4 VCl5 + 5 Sn ⟶ 5 SnCl2 + 2 VCl2 + 2 VCl3   -1382 ± 60 kJ/mol
2 As2O5 + 5 Pu ⟶ 4 As + 5 PuO2   -3395 ± 40 kJ/mol
CaSe + Be: no products of lower energy found
3 ZnS + 2 Tb ⟶ 3 Zn + Tb2S3   -550 ± 30 kJ/mol
MoS2 + BaS: no products of lower energy found